## Crystal structures of LiMg6CrO8 (computed, ±7 meV/atom)

1) P4/mmm, 144.6 Å³ per formula unit, relative energy 10 meV/atom
   Li: 6 O at 2.07–2.28 Å
   Mg: 6 O at 2.00–2.23 Å
   Cr: 6 O at 1.95–2.07 Å
   O: 0 to 2 Cr at 1.95–2.07 Å, 4 to 6 Mg at 2.00–2.23 Å, 0 to 2 Li at 2.07–2.28 Å

2) P4/mmm, 143.1 Å³ per formula unit, relative energy 0 meV/atom
   Li: 6 O at 2.06–2.16 Å
   Mg: 6 O at 2.05–2.20 Å
   Cr: 6 O at 2.01–2.06 Å
   O: 2 to 6 Mg at 2.05–2.20 Å, 0 to 2 Li at 2.06–2.16 Å, 0 to 2 Cr at 2.01–2.06 Å

## Crystal structures of LiMg6Cu (±1.2 kcal/mol)

1) Amm2, 159.2 Å³ per formula unit, energy above the lowest 0.0 kcal/mol; a = 4.642 Å, b = 7.242 Å, c = 9.471 Å
   Li (0.500, 0.500, 0.098): 10 Mg at 2.87–3.17 Å
   Mg (0.000, 0.729, 0.131): 2 Li at 2.87 Å, 2 Cu at 2.95–3.03 Å, 9 Mg at 2.97–3.43 Å
   Mg (0.000, 0.500, 0.870): 10 Mg at 2.97–3.22 Å, 2 Li at 3.17 Å
   Mg (0.500, 0.789, 0.868): 2 Cu at 2.79 Å, 9 Mg at 2.95–3.43 Å, 2 Li at 2.98–3.02 Å
   Mg (0.500, 0.500, 0.635): 10 Mg at 2.95–3.22 Å, 2 Cu at 3.22 Å
   Cu (0.000, 0.500, 0.398): 10 Mg at 2.79–3.22 Å

2) Amm2, 161.1 Å³ per formula unit, energy above the lowest 3.6 kcal/mol; a = 4.858 Å, b = 6.289 Å, c = 10.549 Å
   Li (0.000, 0.500, 0.836): 10 Mg at 3.01–3.08 Å, 2 Cu at 3.14 Å
   Mg (0.000, 0.248, 0.087): 8 Mg at 3.01–3.17 Å, 2 Cu at 3.05–3.09 Å, 2 Li at 3.06–3.08 Å
   Mg (0.500, 0.242, 0.910): 8 Mg at 2.96–3.25 Å, 2 Cu at 2.98 Å, 2 Li at 3.02 Å
   Mg (0.500, 0.500, 0.169): 10 Mg at 2.96–3.18 Å, 2 Cu at 2.98 Å
   Mg (0.500, 0.500, 0.668): 10 Mg at 3.01–3.14 Å, 2 Li at 3.01 Å
   Cu (0.000, 0.500, 0.334): 10 Mg at 2.98–3.09 Å, 2 Li at 3.14 Å

## Crystal structures of LiMg6FeO8 (±7 meV/atom)

A) P4/mmm, 144.3 Å³ per formula unit, relative energy 0 meV/atom
   Li: 6 O at 2.07–2.16 Å
   Mg: 6 O at 2.05–2.18 Å
   Fe: 6 O at 2.03–2.07 Å
   O: 0 to 2 Fe at 2.03–2.07 Å, 2 to 6 Mg at 2.05–2.18 Å, 0 to 2 Li at 2.07–2.16 Å

B) P4/mmm, 146.0 Å³ per formula unit, relative energy 12 meV/atom
   Li: 6 O at 2.08–2.27 Å
   Mg: 6 O at 1.99–2.22 Å
   Fe: 6 O at 1.94–2.08 Å
   O: 0 to 2 Fe at 1.94–2.08 Å, 4 to 6 Mg at 1.99–2.22 Å, 0 to 2 Li at 2.08–2.27 Å

## Crystal structures of LiMg6Ga

A) Amm2, 168.2 Å³ per formula unit, energy above the lowest 1 meV/atom
   Li: 10 Mg at 3.07–3.13 Å, 2 Ga at 3.12 Å
   Mg: 8 Mg at 3.07–3.14 Å, 2 Li at 3.10–3.13 Å, 2 Ga at 3.11 Å
   Mg: 2 Ga at 3.06 Å, 2 Li at 3.07 Å, 8 Mg at 3.08–3.15 Å
   Mg: 10 Mg at 3.07–3.15 Å, 2 Li at 3.07 Å
   Mg: 10 Mg at 3.08–3.15 Å, 2 Ga at 3.08 Å
   Ga: 10 Mg at 3.06–3.12 Å, 2 Li at 3.12 Å
B) Amm2, 168.0 Å³ per formula unit, energy above the lowest 0 meV/atom
   Li: 10 Mg at 3.05–3.18 Å, 2 Ga at 3.05 Å
   Mg: 2 Li at 3.05–3.18 Å, 2 Ga at 3.06 Å, 8 Mg at 3.06–3.19 Å
   Mg: 10 Mg at 3.07–3.11 Å, 2 Li at 3.13 Å
   Mg: 2 Ga at 3.05–3.17 Å, 2 Li at 3.06 Å, 8 Mg at 3.07–3.17 Å
   Mg: 10 Mg at 3.08–3.13 Å, 2 Ga at 3.13 Å
   Ga: 2 Li at 3.05 Å, 10 Mg at 3.05–3.17 Å